## Relaxed crystal structures (calculated, from a machine-learned potential, ±0.05 eV/atom)

### LaRe4B4
Space group P4_2/nmc (No. 137), 18 atoms in the conventional cell, origin choice 2
Cell: a = 5.397 Å, c = 7.695 Å
La ×2 at 0.2500 0.7500 0.7500
Re ×8 at 0.5015 0.2500 0.6115
B ×8 at 0.0798 0.2500 0.8946
Volume 112.1 Å³ per formula unit, formation energy -0.094 eV/atom

### La5Rh15B4
Space group P4/mmm (No. 123), 24 atoms in the conventional cell
Cell: a = 4.236 Å, c = 20.790 Å
La ×2 at 0.0000 0.0000 0.9040
La ×2 at 0.0000 0.0000 0.2977
La ×1 at 0.0000 0.0000 0.5000
B ×2 at 0.5000 0.5000 0.1888
B ×2 at 0.5000 0.5000 0.3970
Rh ×2 at 0.5000 0.5000 0.9099
Rh ×2 at 0.5000 0.5000 0.2951
Rh ×1 at 0.5000 0.5000 0.5000
Rh ×2 at 0.5000 0.0000 0.0000
Rh ×4 at 0.5000 0.0000 0.1971
Rh ×4 at 0.5000 0.0000 0.3987
Volume 373.0 Å³ per formula unit, formation energy -0.598 eV/atom


LaRh3B
Space group Pm-3m (No. 221), 5 atoms in the conventional cell
Cell: a = 4.239 Å
La ×1 at 0.0000 0.0000 0.0000; neighbours 12 Rh at 3.00 Å, 6 La at 4.24 Å
B ×1 at 0.5000 0.5000 0.5000; neighbours 6 Rh at 2.12 Å
Rh ×3 at 0.0000 0.5000 0.5000; neighbours 2 B at 2.12 Å, 8 Rh at 3.00 Å, 4 La at 3.00 Å
Volume 76.2 Å³ per formula unit, formation energy -0.658 eV/atom
Same arrangement of atoms: LaPt3B, PuRu3C, ErRu3C, SmPd3B

LaRh7B4
Space group Pmmm (No. 47), 12 atoms in the conventional cell
Cell: a = 2.908 Å, b = 5.521 Å, c = 9.494 Å
La ×1 at 0.5000 0.0000 0.5000; neighbours 2 La at 2.91 Å, 12 Rh at 3.12–3.21 Å, 6 B at 3.15–3.18 Å
B ×2 at 0.5000 0.0000 0.8316; neighbours 6 Rh at 2.15 Å, 1 La at 3.15 Å
B ×2 at 0.5000 0.5000 0.3327; neighbours 6 Rh at 2.15 Å, 2 La at 3.18 Å
Rh ×1 at 0.0000 0.0000 0.0000; neighbours 4 B at 2.16 Å, 10 Rh at 2.68–3.12 Å
Rh ×1 at 0.0000 0.5000 0.5000; neighbours 4 B at 2.15 Å, 6 Rh at 2.81–2.91 Å, 4 La at 3.12 Å
Rh ×4 at 0.0000 0.2592 0.7613; neighbours 4 B at 2.15–2.16 Å, 8 Rh at 2.66–3.00 Å, 2 La at 3.21 Å
Rh ×1 at 0.5000 0.5000 0.0000; neighbours 14 Rh at 2.91–3.12 Å
Volume 152.4 Å³ per formula unit, formation energy -0.305 eV/atom

LaRh3B2
Space group P6/mmm (No. 191), 6 atoms in the conventional cell
Cell: a = 5.464 Å, c = 3.128 Å
La ×1 at 0.0000 0.0000 0.0000; neighbours 2 La at 3.13 Å, 12 Rh at 3.15 Å, 6 B at 3.15 Å
B ×2 at 0.3333 0.6667 0.0000; neighbours 6 Rh at 2.22 Å, 3 La at 3.15 Å
Rh ×3 at 0.5000 0.0000 0.5000; neighbours 4 B at 2.22 Å, 6 Rh at 2.73–3.13 Å, 4 La at 3.15 Å
Volume 80.9 Å³ per formula unit, formation energy -0.661 eV/atom
Same arrangement of atoms: HoRu3B2, PrIr3B2, TbRu3B2, URu3B2

La3Ru8B6
Space group Fmmm (No. 69), 68 atoms in the conventional cell
Cell: a = 5.552 Å, b = 9.780 Å, c = 17.441 Å
La ×4 at 0.0000 0.5000 0.0000; neighbours 12 Ru at 3.16–3.18 Å, 2 La at 3.17 Å, 6 B at 3.23–3.24 Å
La ×8 at 0.0000 0.5000 0.8182; neighbours 8 B at 3.02–3.30 Å, 11 Ru at 3.05–4.04 Å, 3 La at 3.17–3.66 Å
B ×8 at 0.5000 0.6683 0.0000; neighbours 6 Ru at 2.19–2.23 Å, 3 La at 3.23–3.24 Å
B ×16 at 0.0000 0.8367 0.8288; neighbours 5 Ru at 2.13–2.21 Å, 4 La at 3.02–3.30 Å
Ru ×16 at 0.2500 0.7500 0.9147; neighbours 4 B at 2.19–2.21 Å, 6 Ru at 2.78–2.98 Å, 4 La at 3.18–3.28 Å
Ru ×8 at 0.5000 0.5000 0.9135; neighbours 4 B at 2.18–2.23 Å, 5 Ru at 2.81–3.02 Å, 5 La at 3.16–4.04 Å
Ru ×8 at 0.7500 0.7500 0.7500; neighbours 4 B at 2.13 Å, 4 Ru at 2.78–2.87 Å, 4 La at 3.05 Å
Volume 236.7 Å³ per formula unit, formation energy -0.394 eV/atom

LaRu3B2
Space group P6/mmm (No. 191), 6 atoms in the conventional cell
Cell: a = 5.563 Å, c = 3.022 Å
La ×1 at 0.0000 0.0000 0.0000; neighbours 2 La at 3.02 Å, 12 Ru at 3.17 Å, 6 B at 3.21 Å
B ×2 at 0.6667 0.3333 0.0000; neighbours 6 Ru at 2.21 Å, 3 La at 3.21 Å
Ru ×3 at 0.5000 0.0000 0.5000; neighbours 4 B at 2.21 Å, 6 Ru at 2.78–3.02 Å, 4 La at 3.17 Å
Volume 81.0 Å³ per formula unit, formation energy -0.360 eV/atom
Same arrangement of atoms: TbRu3B2, GdRu3B2, NdRh3B2, UFe3B2

LaSmB12
Space group Fm-3m (No. 225), 56 atoms in the conventional cell
Cell: a = 8.267 Å
La ×4 at 0.5000 0.5000 0.5000; neighbours 24 B at 3.04 Å, 6 Sm at 4.13 Å
Sm ×4 at 0.0000 0.0000 0.0000; neighbours 24 B at 3.04 Å, 6 La at 4.13 Å
B ×48 at 0.6001 0.7500 0.2500; neighbours 5 B at 1.66–1.75 Å, 2 Sm at 3.04 Å, 2 La at 3.04 Å
Volume 141.3 Å³ per formula unit, formation energy -0.547 eV/atom
Same arrangement of atoms: SmEuB12, SmThB12, LaEuB12, NdEuB12